# Relaxed crystal structures (calculated, ±5 kJ/mol per atom)

RbBa2N15
Space group P2/c (No. 13), 36 atoms in the conventional cell
Cell: a = 8.611 Å, b = 5.585 Å, c = 14.466 Å, β = 126.37 °
Rb ×2 at 0.5000 0.4217 0.7500; neighbours 18 N at 3.01–3.65 Å
Ba ×4 at 0.2123 0.0021 0.9498; neighbours 19 N at 2.81–3.69 Å
N ×4 at 0.5866 0.8735 0.6745; neighbours 1 N at 1.17 Å, 2 Ba at 3.00–3.23 Å, 2 Rb at 3.01–3.48 Å
N ×4 at 0.2987 0.9394 0.7312; neighbours 2 N at 1.17 Å, 2 Rb at 3.13–3.30 Å, 3 Ba at 3.56–3.69 Å
N ×2 at 0.0000 0.4943 0.7500; neighbours 2 N at 1.17 Å, 4 Ba at 3.60–3.67 Å
N ×4 at 0.5353 0.3267 0.5553; neighbours 1 N at 1.18 Å, 2 Ba at 2.86–2.90 Å, 1 Rb at 3.05 Å
N ×2 at 0.0000 0.2951 0.2500; neighbours 1 N at 1.18 Å, 2 Ba at 2.86 Å
N ×2 at 0.0000 0.2841 0.7500; neighbours 1 N at 1.17 Å, 2 Ba at 2.81 Å
N ×4 at 0.1383 0.4963 0.0014; neighbours 1 N at 1.18 Å, 2 Ba at 3.02–3.08 Å, 1 Rb at 3.09 Å
N ×4 at 0.1839 0.9928 0.1361; neighbours 1 N at 1.18 Å, 2 Ba at 2.85 Å, 1 Rb at 3.19 Å
N ×2 at 0.0000 0.5000 0.0000; neighbours 2 N at 1.18 Å, 4 Ba at 3.63–3.65 Å, 2 Rb at 3.65 Å
N ×2 at 0.5000 0.5000 0.5000; neighbours 2 N at 1.18 Å, 4 Ba at 3.50–3.52 Å, 2 Rb at 3.64 Å
Volume 280.1 Å³ per formula unit, formation energy -88 kJ/mol

---

Ba3ReN3
Space group P6_3/m (No. 176), 14 atoms in the conventional cell
Cell: a = 8.159 Å, c = 5.643 Å
Ba ×6 at 0.9007 0.6413 0.2500; neighbours 5 N at 2.88–2.98 Å
Re ×2 at 0.6667 0.3333 0.7500; neighbours 3 N at 1.83 Å
N ×6 at 0.8829 0.5645 0.7500; neighbours 1 Re at 1.83 Å, 5 Ba at 2.88–2.98 Å
Volume 162.7 Å³ per formula unit, formation energy -454 kJ/mol

---

Ba3Ru2N4
Space group C2/c (No. 15), 36 atoms in the conventional cell
Cell: a = 11.977 Å, b = 9.342 Å, c = 5.701 Å, β = 95.40 °
Ba ×8 at 0.6251 0.3691 0.0490; neighbours 7 N at 2.70–3.36 Å
Ba ×4 at 0.5000 0.0999 0.7500; neighbours 6 N at 2.74–2.85 Å
Ru ×8 at 0.2909 0.8689 0.5785; neighbours 4 N at 1.95–2.08 Å, 1 Ru at 2.56 Å
N ×8 at 0.6272 0.3102 0.5374; neighbours 2 Ru at 2.03–2.08 Å, 5 Ba at 2.83–3.07 Å
N ×8 at 0.3210 0.9510 0.8932; neighbours 2 Ru at 1.95–2.04 Å, 5 Ba at 2.70–3.36 Å
Volume 158.7 Å³ per formula unit, formation energy -147 kJ/mol

---

Ba3Ru3N5
Space group P-1 (No. 2), 22 atoms in the conventional cell
Cell: a = 6.028 Å, b = 7.981 Å, c = 8.984 Å, α = 105.09 °, β = 105.01 °, γ = 102.32 °
Ba ×2 at 0.7588 0.4249 0.6100; neighbours 6 N at 2.67–2.98 Å
Ba ×2 at 0.6584 0.8630 0.8809; neighbours 7 N at 2.87–3.34 Å
Ba ×2 at 0.7129 0.7025 0.2288; neighbours 6 N at 2.77–3.62 Å
Ru ×2 at 0.8899 0.3386 0.9888; neighbours 4 N at 1.86–2.07 Å, 1 Ru at 2.56 Å
Ru ×2 at 0.7026 0.9870 0.5807; neighbours 4 N at 1.87–2.20 Å, 1 Ru at 2.58 Å
Ru ×2 at 0.0765 0.8404 0.6681; neighbours 3 N at 1.87–1.97 Å
N ×2 at 0.8309 0.1691 0.7863; neighbours 2 Ru at 1.86–1.87 Å, 4 Ba at 2.77–3.62 Å
N ×2 at 0.7252 0.7359 0.5599; neighbours 2 Ru at 1.97–2.00 Å, 4 Ba at 2.67–2.96 Å
N ×2 at 0.7501 0.5342 0.9234; neighbours 2 Ru at 2.03–2.07 Å, 4 Ba at 2.74–2.89 Å
N ×2 at 0.3488 0.9489 0.6141; neighbours 3 Ru at 1.92–2.20 Å, 3 Ba at 2.92–2.96 Å
N ×2 at 0.1533 0.7563 0.8446; neighbours 2 Ru at 1.87–1.90 Å, 4 Ba at 2.89–3.34 Å
Volume 192.2 Å³ per formula unit, formation energy -190 kJ/mol